Crystal structures (calculated, ±0.03 eV per atom)

BaNiSm2O5
Space group Immm (No. 71), 18 atoms in the conventional cell
Cell: a = 3.800 Å, b = 5.823 Å, c = 11.468 Å
Ba ×2 at 0.0000 0.0000 0.0000; neighbours 10 O at 2.91–2.95 Å
Sm ×4 at 0.5000 0.0000 0.2976; neighbours 7 O at 2.30–2.45 Å
Ni ×2 at 0.5000 0.5000 0.0000; neighbours 6 O at 1.90–2.18 Å
O ×2 at 0.5000 0.0000 0.5000; neighbours 2 Ni at 1.90 Å, 2 Sm at 2.32 Å, 2 Ba at 2.91 Å
O ×8 at 0.0000 0.2412 0.3541; neighbours 1 Ni at 2.18 Å, 3 Sm at 2.30–2.45 Å, 2 Ba at 2.95 Å
Volume 126.9 Å³ per formula unit, formation energy -27.44 eV per formula unit

---

BaSrNi4V4O16
Space group I-4c2 (No. 120), 104 atoms in the conventional cell
Cell: a = 12.203 Å, c = 8.299 Å
Ba ×4 at 0.0000 0.0000 0.5000; neighbours 12 O at 2.74–3.03 Å
Sr ×4 at 0.0000 0.5000 0.2500; neighbours 12 O at 2.67–3.00 Å
V ×16 at 0.2524 0.9198 0.3744; neighbours 4 O at 1.70–1.74 Å
Ni ×8 at 0.8311 0.1689 0.7500; neighbours 6 O at 2.02–2.09 Å
Ni ×8 at 0.3320 0.1680 0.5000; neighbours 6 O at 2.00–2.10 Å
O ×16 at 0.1598 0.6716 0.2588; neighbours 1 V at 1.74 Å, 2 Ni at 2.00–2.09 Å, 1 Sr at 2.86 Å
O ×16 at 0.1598 0.1754 0.4929; neighbours 1 V at 1.74 Å, 2 Ni at 2.02–2.10 Å, 1 Ba at 2.90 Å
O ×16 at 0.9981 0.6578 0.0267; neighbours 1 V at 1.70 Å, 1 Ni at 2.04 Å, 2 Sr at 2.67–3.00 Å
O ×16 at 0.9975 0.1639 0.7264; neighbours 1 V at 1.70 Å, 1 Ni at 2.04 Å, 2 Ba at 2.74–3.03 Å
Volume 308.9 Å³ per formula unit, formation energy -60.17 eV per formula unit

---

Ba3NiTa2O9
Space group P-3m1 (No. 164), 15 atoms in the conventional cell
Cell: a = 5.734 Å, c = 7.054 Å
Ba ×1 at 0.0000 0.0000 0.0000; neighbours 12 O at 2.86 Å
Ba ×2 at 0.6667 0.3333 0.3377; neighbours 12 O at 2.87–2.90 Å
Ta ×2 at 0.3333 0.6667 0.1775; neighbours 6 O at 1.92–2.08 Å
Ni ×1 at 0.0000 0.0000 0.5000; neighbours 6 O at 2.10 Å
O ×3 at 0.5000 0.0000 0.0000; neighbours 2 Ta at 2.08 Å, 4 Ba at 2.87–2.90 Å
O ×6 at 0.3419 0.1709 0.6745; neighbours 1 Ta at 1.92 Å, 1 Ni at 2.10 Å, 4 Ba at 2.86–2.87 Å
Volume 200.9 Å³ per formula unit, formation energy -46.73 eV per formula unit